TbAg3 polymorphs (calculated, ±0.6 kcal/mol)

a) P6_3/mmc, 81.0 Å³ per formula unit, energy above the lowest 0.7 kcal/mol; a = 6.240 Å, c = 4.806 Å
   Tb (0.333, 0.667, 0.750): 12 Ag at 3.08–3.12 Å, 8 Tb at 4.33–4.81 Å
   Ag (0.155, 0.309, 0.250): 8 Ag at 2.89–3.35 Å, 4 Tb at 3.08–3.12 Å
b) I4/mmm, 79.6 Å³ per formula unit, energy above the lowest 0.0 kcal/mol; a = 4.482 Å, c = 7.930 Å
   Tb (0.000, 0.000, 0.000): 14 Ag at 2.99–3.96 Å, 4 Tb at 4.48 Å
   Ag (0.000, 0.500, 0.250): 8 Ag at 2.99–3.17 Å, 4 Tb at 2.99 Å
   Ag (0.000, 0.000, 0.500): 8 Ag at 2.99 Å, 6 Tb at 3.17–3.96 Å

TbAgAs2 polymorphs (±7 meV/atom)

A) P2_1/m, 80.1 Å³ per formula unit, energy above the lowest 0 meV/atom
   Tb: 8 As at 2.93–3.09 Å, 4 Ag at 3.42 Å, 4 Tb at 3.94 Å
   Ag: 4 As at 2.75 Å, 4 Ag at 2.79 Å, 4 Tb at 3.42 Å
   As: 2 As at 2.61 Å, 4 Tb at 3.01–3.09 Å
   As: 4 Ag at 2.75 Å, 4 Tb at 2.93 Å

B) Pnma, 80.2 Å³ per formula unit, energy above the lowest 0 meV/atom
   Tb: 8 As at 2.93–3.09 Å, 4 Ag at 3.42 Å, 4 Tb at 3.94–3.96 Å
   Ag: 4 As at 2.75 Å, 4 Ag at 2.79 Å, 4 Tb at 3.42 Å
   As: 2 As at 2.61 Å, 4 Tb at 3.01–3.09 Å
   As: 4 Ag at 2.75 Å, 4 Tb at 2.93 Å

TbAl3B4O12 polymorphs (±3 kcal/mol)

1) R32, 178.9 Å³ per formula unit, energy above the lowest 0.0 kcal/mol; a = 9.268 Å, c = 7.214 Å
   Tb: 12 O at 2.32–3.05 Å
   Al: 6 O at 1.85–1.93 Å
   B: 3 O at 1.36–1.38 Å
   O: 1 B at 1.36–1.38 Å, 1 to 2 Al at 1.85–1.93 Å, 0 to 2 Tb at 2.32–3.05 Å
2) C2/c, 179.0 Å³ per formula unit, energy above the lowest 0.0 kcal/mol; a = 7.183 Å, b = 9.288 Å, c = 11.015 Å, β = 103.0 °
   Tb: 12 O at 2.32–3.10 Å
   Al: 6 O at 1.84–1.93 Å
   B: 3 O at 1.36–1.38 Å
   O: 1 B at 1.36–1.38 Å, 1 to 2 Al at 1.84–1.93 Å, 0 to 2 Tb at 2.32–3.10 Å

TbAlGe polymorphs (±1.9 kJ/mol)

A) Cmcm, 60.2 Å³ per formula unit, energy above the lowest 0.0 kJ/mol; a = 4.018 Å, b = 10.425 Å, c = 5.754 Å
   Tb (0.000, 0.311, 0.750): 5 Ge at 2.93–3.08 Å, 6 Al at 3.16–3.55 Å, 6 Tb at 3.73–4.02 Å
   Al (0.500, 0.500, 0.500): 4 Ge at 2.71 Å, 2 Al at 2.88 Å, 6 Tb at 3.16–3.55 Å
   Ge (0.500, 0.107, 0.750): 4 Al at 2.71 Å, 5 Tb at 2.93–3.08 Å
B) Cmcm, 62.7 Å³ per formula unit, energy above the lowest 69.2 kJ/mol; a = 3.878 Å, b = 10.806 Å, c = 5.988 Å
   Tb (0.000, 0.331, 0.250): 5 Al at 3.04–3.06 Å, 6 Ge at 3.06–3.88 Å, 8 Tb at 3.88–4.72 Å
   Al (0.500, 0.112, 0.250): 4 Ge at 2.73 Å, 5 Tb at 3.04–3.06 Å
   Ge (0.000, 0.000, 0.500): 4 Al at 2.73 Å, 6 Tb at 3.06–3.88 Å